Polymorphs of Li2CoCl4 (computed, ±7 meV/atom)

A) P4_122, 128.5 Å³ per formula unit, energy above the lowest 21 meV/atom; a = 7.122 Å, c = 10.133 Å
   Li: 6 Cl at 2.47–2.60 Å
   Co: 6 Cl at 2.41–2.47 Å
   Cl: 1 to 2 Co at 2.41–2.47 Å, 2 to 4 Li at 2.47–2.60 Å
B) Cmmm, 129.2 Å³ per formula unit, energy above the lowest 0 meV/atom; a = 7.145 Å, b = 10.154 Å, c = 3.562 Å
   Li: 6 Cl at 2.52–2.54 Å
   Co: 6 Cl at 2.44 Å
   Cl: 1 to 2 Co at 2.44 Å, 2 to 4 Li at 2.52–2.54 Å
C) Imma, 126.8 Å³ per formula unit, energy above the lowest 58 meV/atom; a = 7.226 Å, b = 7.255 Å, c = 9.671 Å
   Li: 6 Cl at 2.47–2.62 Å
   Co: 6 Cl at 2.37–2.50 Å
   Cl: 1 to 2 Co at 2.37–2.50 Å, 3 Li at 2.47–2.62 Å
D) P-1, 129.6 Å³ per formula unit, energy above the lowest 29 meV/atom; a = 7.132 Å, b = 7.135 Å, c = 17.446 Å, α = 88.9 °, β = 89.1 °, γ = 61.2 °
   Li: 4 to 6 Cl at 2.28–2.70 Å
   Co: 6 Cl at 2.37–2.54 Å
   Cl: 1 to 2 Co at 2.37–2.54 Å, 2 to 4 Li at 2.28–2.70 Å

Polymorphs of Li2CoCr2O6 (±1.7 kcal/mol)

a) P-1, 99.7 Å³ per formula unit, energy above the lowest 1.4 kcal/mol; a = 6.418 Å, b = 6.443 Å, c = 8.125 Å, α = 70.6 °, β = 70.9 °, γ = 82.0 °
   Li: 6 O at 2.03–2.18 Å
   Cr: 6 O at 1.88–1.99 Å
   Co: 6 O at 1.89–1.94 Å
   O: 0 to 2 Co at 1.89–1.94 Å, 1 to 3 Cr at 1.88–1.99 Å, 2 Li at 2.03–2.18 Å
b) C2/m, 100.5 Å³ per formula unit, energy above the lowest 0.0 kcal/mol; a = 12.693 Å, b = 2.846 Å, c = 5.768 Å, β = 105.2 °
   Li: 6 O at 1.96–2.36 Å
   Cr: 6 O at 1.90–1.98 Å
   Co: 6 O at 1.90–1.92 Å
   O: 0 to 2 Co at 1.90–1.92 Å, 1 to 3 Cr at 1.90–1.98 Å, 1 to 3 Li at 1.96–2.36 Å